Average K voltages between lowest structures, 0 K (calculated, ±0.13 V)

composition without K,step,K per unit of it,voltage against K metal (V)
NaNiO2,NaNiO2 to KNa2Ni2O4,0 to 0.5,1.59
NaW2O6,NaW2O6 to KNaW2O6,0 to 1,2.43
Na2CuO2,Na2CuO2 to KNa2CuO2,0 to 1,1.45
Na2FeO3,Na2FeO3 to KNa2FeO3,0 to 1,2.14
Na2NiO2,Na2NiO2 to KNa2NiO2,0 to 1,0.35
Na4FeO4,Na4FeO4 to KNa4FeO4,0 to 1,1.65

* * *

composition without K  step                    K per unit of it  voltage against K metal (V)
Na4Fe2O5               Na4Fe2O5 to K2Na4Fe2O5  0 to 2            0.38
NbPO5                  NbPO5 to KNbPO5         0 to 1            2.05

* * *

Average K voltages between lowest structures, 0 K (±0.12 V)

| composition without K | step | K per unit of it | voltage against K metal (V) |
| --- | --- | --- | --- |
| Sb2O5 | Sb2O5 to K4Sb2O5 | 0 to 4 | 2.14 |
| SnO2 | SnO2 to KSnO2 | 0 to 1 | 1.20 |
| SnO2 | KSnO2 to K2SnO2 | 1 to 2 | 0.87 |
| SnO3 | K2SnO3 to K4SnO3 | 2 to 4 | 0.51 |